Relaxed crystal structures (calculated, ±0.7 kcal/mol per atom)

### Na4Cr2P4O15
Space group P2_1/c (No. 14), 50 atoms in the conventional cell
Cell: a = 7.893 Å, b = 9.924 Å, c = 9.849 Å, β = 125.58 °
Na ×4; neighbours 6 O at 2.28–2.65 Å
Na ×4; neighbours 6 O at 2.30–2.64 Å
Cr ×4; neighbours 5 O at 1.84–1.98 Å
P ×4; neighbours 4 O at 1.49–1.63 Å
P ×4; neighbours 4 O at 1.48–1.62 Å
O ×4; neighbours 1 P at 1.52 Å, 1 Cr at 1.97 Å, 1 Na at 2.36 Å
O ×4; neighbours 2 P at 1.62 Å, 1 Na at 2.55 Å
O ×4; neighbours 1 P at 1.53 Å, 1 Cr at 1.96 Å, 1 Na at 2.36 Å
O ×4; neighbours 1 P at 1.49 Å, 3 Na at 2.32–2.65 Å
O ×4; neighbours 1 P at 1.54 Å, 1 Cr at 1.98 Å, 2 Na at 2.28–2.48 Å
O ×4; neighbours 1 P at 1.53 Å, 1 Cr at 1.97 Å, 1 Na at 2.45 Å
O ×4; neighbours 1 P at 1.48 Å, 2 Na at 2.30–2.47 Å
O ×2; neighbours 2 Cr at 1.84 Å, 2 Na at 2.64 Å
Volume 313.7 Å³ per formula unit, formation energy -1404 kcal/mol

### Na7Cr4P6O24
Space group P1 (No. 1), 82 atoms in the conventional cell
Cell: a = 8.647 Å, b = 8.869 Å, c = 12.324 Å, α = 89.84 °, β = 89.13 °, γ = 89.77 °
Na: neighbours 5 to 8 O at 2.15–3.03 Å
Cr: neighbours 6 O at 1.90–2.56 Å
P: neighbours 4 O at 1.50–1.56 Å
O: neighbours 1 P at 1.50–1.56 Å, 1 Cr at 1.90–2.56 Å, 0 to 4 Na at 2.15–3.03 Å
Volume 472.5 Å³ per formula unit, formation energy -2339 kcal/mol

### Na7Cr4P9O32
Space group P2_1 (No. 4), 104 atoms in the conventional cell
Cell: a = 6.307 Å, b = 13.934 Å, c = 13.936 Å, β = 90.38 °
Na ×2; neighbours 8 O at 2.30–2.94 Å
Na ×2; neighbours 8 O at 2.31–2.94 Å
Na ×2; neighbours 8 O at 2.31–2.96 Å
Na ×2; neighbours 8 O at 2.31–2.91 Å
Na ×2; neighbours 6 O at 2.52–3.05 Å
Na ×2; neighbours 6 O at 2.28–2.84 Å
Na ×2; neighbours 6 O at 2.28–2.87 Å
Cr ×2; neighbours 6 O at 1.96–1.99 Å
Cr ×2; neighbours 6 O at 1.96–1.99 Å
Cr ×2; neighbours 6 O at 1.96–1.99 Å
Cr ×2; neighbours 6 O at 1.96–1.99 Å
P ×2; neighbours 4 O at 1.49–1.62 Å
P ×2; neighbours 4 O at 1.49–1.61 Å
P ×2; neighbours 4 O at 1.49–1.62 Å
P ×2; neighbours 4 O at 1.49–1.61 Å
P ×2; neighbours 4 O at 1.51–1.60 Å
P ×2; neighbours 4 O at 1.50–1.59 Å
P ×2; neighbours 4 O at 1.50–1.59 Å
P ×2; neighbours 4 O at 1.50–1.60 Å
P ×2; neighbours 4 O at 1.54 Å
O ×2; neighbours 1 P at 1.50 Å, 1 Cr at 1.98 Å
O ×2; neighbours 1 P at 1.50 Å, 1 Cr at 1.98 Å, 1 Na at 2.87 Å
O ×2; neighbours 1 P at 1.51 Å, 1 Cr at 1.99 Å, 1 Na at 2.84 Å
O ×2; neighbours 1 P at 1.50 Å, 1 Cr at 1.97 Å
O ×2; neighbours 1 P at 1.54 Å, 1 Cr at 1.98 Å, 1 Na at 2.55 Å
O ×2; neighbours 1 P at 1.54 Å, 1 Cr at 1.98 Å, 1 Na at 2.52 Å
O ×2; neighbours 1 P at 1.54 Å, 1 Cr at 1.98 Å, 1 Na at 2.54 Å
O ×2; neighbours 1 P at 1.54 Å, 1 Cr at 1.98 Å, 1 Na at 2.53 Å
O ×2; neighbours 1 P at 1.51 Å, 1 Cr at 1.96 Å, 1 Na at 2.43 Å
O ×2; neighbours 1 P at 1.51 Å, 1 Cr at 1.96 Å, 1 Na at 2.41 Å
O ×2; neighbours 1 P at 1.51 Å, 1 Cr at 1.96 Å, 1 Na at 2.42 Å
O ×2; neighbours 1 P at 1.51 Å, 1 Cr at 1.96 Å, 1 Na at 2.42 Å
O ×2; neighbours 1 P at 1.51 Å, 1 Cr at 1.97 Å, 1 Na at 2.30 Å
O ×2; neighbours 1 P at 1.52 Å, 1 Cr at 1.98 Å, 1 Na at 2.31 Å
O ×2; neighbours 1 P at 1.52 Å, 1 Cr at 1.98 Å, 1 Na at 2.31 Å
O ×2; neighbours 1 P at 1.51 Å, 1 Cr at 1.97 Å, 1 Na at 2.31 Å
O ×2; neighbours 1 P at 1.52 Å, 1 Cr at 1.98 Å, 2 Na at 2.48–2.91 Å
O ×2; neighbours 1 P at 1.52 Å, 1 Cr at 1.97 Å, 2 Na at 2.49–2.91 Å
O ×2; neighbours 1 P at 1.52 Å, 1 Cr at 1.98 Å, 2 Na at 2.48–2.94 Å
O ×2; neighbours 1 P at 1.52 Å, 1 Cr at 1.97 Å, 2 Na at 2.49–2.89 Å
O ×2; neighbours 1 P at 1.51 Å, 1 Cr at 1.99 Å, 2 Na at 2.73–2.93 Å
O ×2; neighbours 1 P at 1.52 Å, 1 Cr at 1.99 Å, 3 Na at 2.70–3.04 Å
O ×2; neighbours 1 P at 1.52 Å, 1 Cr at 1.99 Å, 3 Na at 2.71–3.05 Å
O ×2; neighbours 1 P at 1.51 Å, 1 Cr at 1.99 Å, 2 Na at 2.72–2.91 Å
O ×2; neighbours 2 P at 1.60–1.62 Å, 2 Na at 2.36–2.72 Å
O ×2; neighbours 2 P at 1.59 Å, 1 Na at 2.35 Å
O ×2; neighbours 2 P at 1.59 Å, 1 Na at 2.35 Å
O ×2; neighbours 2 P at 1.60–1.62 Å, 2 Na at 2.36–2.71 Å
O ×2; neighbours 1 P at 1.49 Å, 3 Na at 2.31–2.45 Å
O ×2; neighbours 1 P at 1.49 Å, 3 Na at 2.28–2.44 Å
O ×2; neighbours 1 P at 1.49 Å, 3 Na at 2.30–2.45 Å
O ×2; neighbours 1 P at 1.49 Å, 3 Na at 2.28–2.44 Å
Volume 612.4 Å³ per formula unit, formation energy -3053 kcal/mol

### Na3Cr2P3O12
Space group C2/c (No. 15), 80 atoms in the conventional cell
Cell: a = 14.934 Å, b = 8.659 Å, c = 8.720 Å, β = 125.46 °
Na ×4; neighbours 6 O at 2.38–2.46 Å
Na ×8; neighbours 8 O at 2.34–2.76 Å
Cr ×8; neighbours 6 O at 1.92–2.01 Å
P ×8; neighbours 4 O at 1.51–1.56 Å
P ×4; neighbours 4 O at 1.53 Å
O ×8; neighbours 1 P at 1.56 Å, 1 Cr at 2.01 Å, 3 Na at 2.37–2.44 Å
O ×8; neighbours 1 P at 1.53 Å, 1 Cr at 1.98 Å, 2 Na at 2.38–2.42 Å
O ×8; neighbours 1 P at 1.53 Å, 1 Cr at 1.99 Å, 2 Na at 2.34–2.46 Å
O ×8; neighbours 1 P at 1.51 Å, 1 Cr at 1.92 Å, 1 Na at 2.75 Å
O ×8; neighbours 1 P at 1.53 Å, 1 Cr at 1.95 Å, 1 Na at 2.38 Å
O ×8; neighbours 1 P at 1.54 Å, 1 Cr at 1.98 Å, 2 Na at 2.52–2.76 Å
Volume 229.6 Å³ per formula unit, formation energy -1169 kcal/mol

### Na2CrTi3P6O24
Space group P1 (No. 1), 36 atoms in the conventional cell
Cell: a = 8.440 Å, b = 8.455 Å, c = 8.673 Å, α = 60.87 °, β = 89.94 °, γ = 60.15 °
Na ×1; neighbours 6 O at 2.36–2.46 Å
Na ×1; neighbours 6 O at 2.37–2.43 Å
Ti ×1; neighbours 6 O at 1.88–1.97 Å
Ti ×1; neighbours 6 O at 1.89–1.97 Å
Ti ×1; neighbours 6 O at 1.88–1.97 Å
Cr ×1; neighbours 6 O at 1.84–1.94 Å
P ×1; neighbours 4 O at 1.52 Å
P ×1; neighbours 4 O at 1.52 Å
P ×1; neighbours 4 O at 1.52 Å
P ×1; neighbours 4 O at 1.52 Å
P ×1; neighbours 4 O at 1.52 Å
P ×1; neighbours 4 O at 1.52–1.54 Å
O ×1; neighbours 1 P at 1.52 Å, 1 Ti at 1.89 Å
O ×1; neighbours 1 P at 1.52 Å, 1 Cr at 1.93 Å, 1 Na at 2.37 Å
O ×1; neighbours 1 P at 1.53 Å, 1 Ti at 1.96 Å, 1 Na at 2.43 Å
O ×1; neighbours 1 P at 1.53 Å, 1 Ti at 1.90 Å
O ×1; neighbours 1 P at 1.52 Å, 1 Ti at 1.96 Å, 1 Na at 2.41 Å
O ×1; neighbours 1 P at 1.52 Å, 1 Ti at 1.95 Å, 1 Na at 2.41 Å
O ×1; neighbours 1 P at 1.53 Å, 1 Ti at 1.89 Å
O ×1; neighbours 1 P at 1.54 Å, 1 Cr at 1.84 Å
O ×1; neighbours 1 P at 1.53 Å, 1 Cr at 1.85 Å
O ×1; neighbours 1 P at 1.53 Å, 1 Ti at 1.94 Å, 1 Na at 2.46 Å
O ×1; neighbours 1 P at 1.52 Å, 1 Ti at 1.89 Å
O ×1; neighbours 1 P at 1.52 Å, 1 Ti at 1.97 Å, 1 Na at 2.37 Å
O ×1; neighbours 1 P at 1.52 Å, 1 Ti at 1.96 Å, 1 Na at 2.39 Å
O ×1; neighbours 1 P at 1.53 Å, 1 Ti at 1.89 Å
O ×1; neighbours 1 P at 1.53 Å, 1 Cr at 1.89 Å, 1 Na at 2.43 Å
O ×1; neighbours 1 P at 1.53 Å, 1 Ti at 1.88 Å
O ×1; neighbours 1 P at 1.53 Å, 1 Ti at 1.89 Å
O ×1; neighbours 1 P at 1.52 Å, 1 Ti at 1.97 Å, 1 Na at 2.43 Å
O ×1; neighbours 1 P at 1.52 Å, 1 Ti at 1.97 Å, 1 Na at 2.41 Å
O ×1; neighbours 1 P at 1.53 Å, 1 Ti at 1.88 Å
O ×1; neighbours 1 P at 1.52 Å, 1 Cr at 1.89 Å
O ×1; neighbours 1 P at 1.52 Å, 1 Ti at 1.90 Å
O ×1; neighbours 1 P at 1.52 Å, 1 Cr at 1.94 Å, 1 Na at 2.36 Å
O ×1; neighbours 1 P at 1.52 Å, 1 Ti at 1.97 Å, 1 Na at 2.43 Å
Volume 444.5 Å³ per formula unit, formation energy -2242 kcal/mol

### RbNaCr2O7
Space group P2_1/c (No. 14), 88 atoms in the conventional cell
Cell: a = 12.810 Å, b = 10.989 Å, c = 9.904 Å, β = 93.90 °
Rb ×4; neighbours 12 O at 2.89–3.50 Å
Rb ×4; neighbours 12 O at 2.96–3.41 Å
Na ×4; neighbours 7 O at 2.33–2.79 Å
Na ×4; neighbours 8 O at 2.33–2.96 Å
Cr ×4; neighbours 4 O at 1.61–1.77 Å
Cr ×4; neighbours 4 O at 1.62–1.78 Å
Cr ×4; neighbours 4 O at 1.61–1.77 Å
Cr ×4; neighbours 4 O at 1.61–1.77 Å
O ×4; neighbours 1 Cr at 1.61 Å, 2 Rb at 2.96–3.01 Å, 1 Na at 2.96 Å
O ×4; neighbours 1 Cr at 1.63 Å, 1 Na at 2.41 Å, 2 Rb at 3.10–3.17 Å
O ×4; neighbours 1 Cr at 1.63 Å, 1 Na at 2.36 Å, 2 Rb at 3.00–3.15 Å
O ×4; neighbours 1 Cr at 1.62 Å, 1 Na at 2.42 Å, 2 Rb at 3.15–3.41 Å
O ×4; neighbours 1 Cr at 1.63 Å, 2 Na at 2.33–2.46 Å, 1 Rb at 3.50 Å
O ×4; neighbours 1 Cr at 1.62 Å, 1 Na at 2.43 Å, 2 Rb at 2.89–3.19 Å
O ×4; neighbours 1 Cr at 1.62 Å, 3 Rb at 3.00–3.34 Å
O ×4; neighbours 2 Cr at 1.77 Å, 2 Rb at 3.09–3.28 Å
O ×4; neighbours 1 Cr at 1.62 Å, 2 Na at 2.40–2.79 Å, 1 Rb at 2.93 Å
O ×4; neighbours 1 Cr at 1.62 Å, 2 Na at 2.45–2.52 Å, 1 Rb at 3.35 Å
O ×4; neighbours 1 Cr at 1.61 Å, 2 Rb at 2.92–3.10 Å
O ×4; neighbours 2 Cr at 1.77 Å, 2 Rb at 3.03–3.41 Å
O ×4; neighbours 1 Cr at 1.62 Å, 2 Na at 2.40–2.51 Å, 1 Rb at 3.22 Å
O ×4; neighbours 1 Cr at 1.61 Å, 2 Na at 2.33–2.91 Å, 1 Rb at 3.44 Å
Volume 173.9 Å³ per formula unit, formation energy -483 kcal/mol

### NaCrS2O8
Space group C2/m (No. 12), 24 atoms in the conventional cell
Cell: a = 7.899 Å, b = 5.121 Å, c = 7.000 Å, β = 91.78 °
Na ×2; neighbours 6 O at 2.37–2.49 Å
Cr ×2; neighbours 6 O at 1.94–1.98 Å
S ×4; neighbours 4 O at 1.43–1.49 Å
O ×4; neighbours 1 S at 1.43 Å, 1 Na at 2.37 Å
O ×8; neighbours 1 S at 1.49 Å, 1 Cr at 1.98 Å, 1 Na at 2.49 Å
O ×4; neighbours 1 S at 1.47 Å, 1 Cr at 1.94 Å
Volume 141.5 Å³ per formula unit, formation energy -524 kcal/mol

### NaCrS2O8
Space group Pnma (No. 62), 48 atoms in the conventional cell
Cell: a = 13.807 Å, b = 5.073 Å, c = 8.138 Å
Na ×4; neighbours 6 O at 2.29–2.68 Å
Cr ×4; neighbours 6 O at 1.94–1.97 Å
S ×4; neighbours 4 O at 1.43–1.48 Å
S ×4; neighbours 4 O at 1.44–1.48 Å
O ×4; neighbours 1 S at 1.43 Å, 1 Na at 2.35 Å
O ×4; neighbours 1 S at 1.44 Å, 3 Na at 2.29–2.68 Å
O ×4; neighbours 1 S at 1.46 Å, 1 Cr at 1.94 Å
O ×8; neighbours 1 S at 1.48 Å, 1 Cr at 1.97 Å, 1 Na at 2.47 Å
O ×4; neighbours 1 S at 1.48 Å, 1 Cr at 1.97 Å
O ×8; neighbours 1 S at 1.48 Å, 1 Cr at 1.96 Å
Volume 142.5 Å³ per formula unit, formation energy -516 kcal/mol

* * *

Relaxed crystal structure (±0.03 eV per atom)

NaCrP2S6
Space group P2_1/c (No. 14), 40 atoms in the conventional cell
Cell: a = 6.964 Å, b = 5.869 Å, c = 22.106 Å, β = 107.01 °
Na ×4; neighbours 6 S at 2.85–3.40 Å
Cr ×4; neighbours 6 S at 2.39–2.44 Å
P ×4; neighbours 3 S at 1.96–2.10 Å, 1 P at 2.18 Å
P ×4; neighbours 3 S at 1.97–2.10 Å, 1 P at 2.18 Å
S ×4; neighbours 1 P at 1.97 Å, 3 Na at 2.90–3.40 Å
S ×4; neighbours 1 P at 2.02 Å, 1 Cr at 2.39 Å
S ×4; neighbours 1 P at 2.10 Å, 2 Cr at 2.43 Å
S ×4; neighbours 1 P at 1.96 Å, 2 Na at 2.85–2.87 Å
S ×4; neighbours 1 P at 2.10 Å, 2 Cr at 2.43 Å
S ×4; neighbours 1 P at 2.02 Å, 1 Cr at 2.41 Å, 1 Na at 2.91 Å
Volume 216.0 Å³ per formula unit, formation energy -6.87 eV per formula unit